Relaxed crystal structure (computed, from a machine-learned potential, ±0.7 kcal/mol per atom)

### W2O7
Space group Cc (No. 9), 36 atoms in the conventional cell
Cell: a = 9.799 Å, b = 10.342 Å, c = 7.298 Å, β = 132.05 °
W ×4 at 0.8473 0.4689 0.2253; neighbours 7 O at 1.80–2.11 Å
W ×4 at 0.6320 0.7540 0.8347; neighbours 6 O at 1.78–2.16 Å
O ×4 at 0.8631 0.8094 0.0413; neighbours 2 W at 1.78–2.10 Å
O ×4 at 0.8085 0.4548 0.9473; neighbours 2 W at 1.80–2.05 Å
O ×4 at 0.0483 0.6438 0.8539; neighbours 1 O at 1.46 Å, 1 W at 1.91 Å
O ×4 at 0.6620 0.6225 0.0153; neighbours 2 W at 1.78–2.11 Å
O ×4 at 0.0213 0.6199 0.3663; neighbours 2 W at 1.81–2.01 Å
O ×4 at 0.6824 0.6493 0.6575; neighbours 2 W at 1.81–1.99 Å
O ×4 at 0.0600 0.6095 0.0585; neighbours 1 O at 1.46 Å, 2 W at 2.03–2.16 Å
Volume 137.3 Å³ per formula unit, formation energy -368 kcal/mol